Crystal structures (computed, ±0.03 eV/atom)

### Na8In3NbSi5SO24
Space group P1 (No. 1), 126 atoms in the conventional cell
Cell: a = 9.080 Å, b = 9.091 Å, c = 21.862 Å, α = 89.63 °, β = 89.87 °, γ = 60.08 °
Na: neighbours 5 to 8 O at 2.24–3.05 Å
Nb: neighbours 6 O at 1.87–2.30 Å
In: neighbours 6 O at 2.02–2.68 Å
Si: neighbours 4 O at 1.60–1.70 Å
S: neighbours 4 O at 1.46–1.49 Å
O: neighbours 0 to 1 Si at 1.60–1.70 Å, 0 to 1 In at 2.02–2.68 Å, 1 to 3 Na at 2.24–3.05 Å, 0 to 1 S at 1.46–1.49 Å, 0 to 1 Nb at 1.87–2.30 Å
Volume 521.3 Å³ per formula unit, formation energy -2.500 eV/atom

---

### Na10In7NbSi6S6O48
Space group P1 (No. 1), 234 atoms in the conventional cell
Cell: a = 8.930 Å, b = 15.433 Å, c = 22.317 Å, α = 89.76 °, β = 89.74 °, γ = 89.87 °
Na: neighbours 4 to 8 O at 2.20–3.05 Å
Nb: neighbours 6 O at 1.83–2.23 Å
In: neighbours 6 O at 1.95–2.50 Å
Si: neighbours 4 O at 1.58–1.71 Å
S: neighbours 4 O at 1.44–1.50 Å
O: neighbours 0 to 1 Si at 1.58–1.71 Å, 0 to 1 In at 1.95–2.50 Å, 0 to 3 Na at 2.20–3.05 Å, 0 to 1 S at 1.44–1.50 Å, 0 to 1 Nb at 1.83–2.23 Å
Volume 1025.1 Å³ per formula unit, formation energy -2.212 eV/atom

---

### Na2In3NbSi2S4O24
Space group P1 (No. 1), 108 atoms in the conventional cell
Cell: a = 8.598 Å, b = 8.631 Å, c = 22.814 Å, α = 89.48 °, β = 89.57 °, γ = 60.21 °
Na: neighbours 5 to 7 O at 2.20–2.99 Å
Nb: neighbours 6 O at 1.81–2.22 Å
In: neighbours 6 to 7 O at 1.96–2.60 Å
Si: neighbours 4 O at 1.57–1.74 Å
S: neighbours 4 O at 1.44–1.52 Å
O: neighbours 0 to 1 S at 1.44–1.52 Å, 0 to 2 In at 1.96–2.60 Å, 0 to 1 Si at 1.57–1.74 Å, 0 to 2 Na at 2.20–2.99 Å, 0 to 1 Nb at 1.81–2.22 Å
Volume 489.8 Å³ per formula unit, formation energy -2.082 eV/atom

---

### Na6In4Nb4Si7S5O48
Space group P1 (No. 1), 222 atoms in the conventional cell
Cell: a = 8.813 Å, b = 15.390 Å, c = 22.307 Å, α = 90.09 °, β = 90.10 °, γ = 90.01 °
Na: neighbours 5 to 8 O at 2.19–3.04 Å
Nb: neighbours 6 O at 1.81–2.24 Å
In: neighbours 6 O at 1.94–2.49 Å
Si: neighbours 4 O at 1.56–1.71 Å
S: neighbours 4 O at 1.44–1.51 Å
O: neighbours 0 to 1 S at 1.44–1.51 Å, 0 to 1 Nb at 1.81–2.24 Å, 0 to 2 Na at 2.19–3.04 Å, 0 to 1 Si at 1.56–1.71 Å, 0 to 1 In at 1.94–2.49 Å
Volume 1008.5 Å³ per formula unit, formation energy -2.377 eV/atom